## Polymorphs of BiTeIO3 (computed, ±7 meV/atom)

A) Aem2, 123.4 Å³ per formula unit, energy above the lowest 55 meV/atom; a = 27.487 Å, b = 5.776 Å, c = 6.216 Å
   Bi: 4 to 5 O at 2.15–2.71 Å, 0 to 3 I at 3.01–3.49 Å
   Te: 2 to 5 O at 1.87–2.44 Å, 0 to 1 I at 2.81 Å
   I: 0 to 3 Bi at 3.01–3.49 Å, 0 to 1 Te at 2.81 Å
   O: 1 to 4 Bi at 2.15–2.71 Å, 0 to 2 Te at 1.87–2.44 Å

B) P2_1/c, 123.4 Å³ per formula unit, energy above the lowest 0 meV/atom; a = 8.999 Å, b = 7.087 Å, c = 7.986 Å, β = 104.3 °
   Bi: 5 O at 2.25–2.68 Å, 2 I at 3.08–3.49 Å
   Te: 3 O at 1.87–1.91 Å
   I: 2 Bi at 3.08–3.49 Å
   O: 1 Te at 1.87–1.91 Å, 1 to 2 Bi at 2.25–2.68 Å

C) P-1, 137.1 Å³ per formula unit, energy above the lowest 671 meV/atom; a = 4.404 Å, b = 5.724 Å, c = 21.766 Å, α = 87.8 °, β = 90.0 °, γ = 89.2 °
   Bi: 3 to 6 O at 2.09–2.85 Å, 0 to 1 Te at 2.87 Å, 1 to 3 I at 2.92–3.78 Å
   Te: 0 to 3 O at 1.80–1.99 Å, 0 to 2 I at 2.80–3.16 Å, 0 to 1 Bi at 2.87 Å
   I: 0 to 2 Te at 2.80–3.16 Å, 1 to 3 Bi at 2.92–3.78 Å
   O: 0 to 1 Te at 1.80–1.99 Å, 0 to 3 Bi at 2.09–2.85 Å, 0 to 1 O at 1.46–1.49 Å

* * *

## Polymorphs of BiU2N2 (±3 kJ/mol)

1) I4/mmm, 95.8 Å³ per formula unit, relative energy 0.0 kJ/mol; a = 3.916 Å, c = 12.500 Å
   U (0.500, 0.500, 0.839): 4 N at 2.25 Å
   Bi (0.500, 0.500, 0.500): no near neighbours
   N (0.000, 0.500, 0.750): 4 U at 2.25 Å
2) I4/mmm, 107.3 Å³ per formula unit, relative energy 317.8 kJ/mol; a = 4.696 Å, c = 9.730 Å
   U (0.000, 0.500, 0.250): 4 N at 2.36 Å
   Bi (0.000, 0.000, 0.000): 2 N at 2.62 Å
   N (0.500, 0.500, 0.230): 4 U at 2.36 Å, 1 Bi at 2.62 Å